Na2MgH16B12O28 polymorphs (computed, ±40 kJ/mol)

1) P2_1/c, 536.7 Å³ per formula unit, relative energy 0.0 kJ/mol; a = 7.739 Å, b = 7.451 Å, c = 18.785 Å, β = 97.7 °
   Na: 6 O at 2.31–2.95 Å
   Mg: 6 O at 2.03–2.15 Å
   B: 3 to 4 O at 1.35–1.51 Å
   H: 1 O at 0.96–0.99 Å
   O: 0 to 3 B at 1.35–1.51 Å, 0 to 2 H at 0.96–0.99 Å, 0 to 1 Mg at 2.03–2.15 Å, 0 to 1 Na at 2.31–2.95 Å

2) P2_1/c, 580.6 Å³ per formula unit, relative energy 3636.5 kJ/mol; a = 9.401 Å, b = 13.089 Å, c = 9.469 Å, β = 94.7 °
   Na: 6 O at 2.27–2.49 Å
   Mg: 6 O at 1.95–2.10 Å
   B: 1 to 4 O at 1.21–1.61 Å, 0 to 1 B at 2.00 Å, 0 to 2 H at 1.16–1.21 Å
   H: 0 to 1 O at 0.96–1.04 Å, 0 to 1 B at 1.16–1.21 Å
   O: 0 to 1 H at 0.96–1.04 Å, 0 to 2 B at 1.21–1.61 Å, 0 to 1 Na at 2.27–2.49 Å, 0 to 1 O at 1.45 Å, 0 to 1 Mg at 1.95–2.10 Å

Relaxed crystal structures (±1.2 kcal/mol per atom)

### H3BNF4
Space group P-1 (No. 2), 18 atoms in the conventional cell
Cell: a = 5.216 Å, b = 5.216 Å, c = 6.392 Å, α = 108.35 °, β = 106.35 °, γ = 95.88 °
B ×2 at 0.2654 0.3551 0.6831; neighbours 4 F at 1.38–1.41 Å
H ×2 at 0.2808 0.1470 0.1171; neighbours 1 N at 1.03 Å
H ×2 at 0.1484 0.8349 0.1089; neighbours 1 N at 1.03 Å
H ×2 at 0.1560 0.8763 0.8595; neighbours 1 N at 1.03 Å
N ×2 at 0.1327 0.9684 0.0190; neighbours 3 H at 1.03 Å, 1 N at 1.43 Å
F ×2 at 0.1332 0.2322 0.4444; neighbours 1 B at 1.38 Å
F ×2 at 0.0736 0.3805 0.8013; neighbours 1 B at 1.41 Å
F ×2 at 0.4084 0.6237 0.7353; neighbours 1 B at 1.41 Å
F ×2 at 0.4433 0.1996 0.7622; neighbours 1 B at 1.39 Å
Volume 77.4 Å³ per formula unit, formation energy -397 kcal/mol

---

### H12BN4F3
Space group Pna2_1 (No. 33), 80 atoms in the conventional cell
Cell: a = 11.371 Å, b = 9.816 Å, c = 6.530 Å
B ×4 at 0.7297 0.4617 0.5776; neighbours 3 F at 1.39 Å, 1 N at 1.55 Å
H ×4 at 0.8121 0.2913 0.7244; neighbours 1 N at 1.04 Å
H ×4 at 0.6951 0.3487 0.8554; neighbours 1 N at 1.04 Å
H ×4 at 0.8213 0.4376 0.8607; neighbours 1 N at 1.04 Å
H ×4 at 0.6237 0.1634 0.5004; neighbours 1 N at 1.01 Å
H ×4 at 0.5054 0.0704 0.5083; neighbours 1 N at 1.01 Å
H ×4 at 0.6117 0.0437 0.6711; neighbours 1 N at 1.01 Å
H ×4 at 0.8599 0.1199 0.4623; neighbours 1 N at 1.02 Å
H ×4 at 0.9727 0.1312 0.6124; neighbours 1 N at 1.01 Å
H ×4 at 0.8573 0.0483 0.6871; neighbours 1 N at 1.01 Å
H ×4 at 0.5145 0.6819 0.5223; neighbours 1 N at 1.01 Å
H ×4 at 0.4009 0.7011 0.6699; neighbours 1 N at 1.01 Å
H ×4 at 0.4330 0.8190 0.5051; neighbours 1 N at 1.01 Å
N ×4 at 0.7671 0.3786 0.7686; neighbours 3 H at 1.04 Å, 1 B at 1.55 Å
N ×4 at 0.5941 0.0671 0.5229; neighbours 3 H at 1.01 Å
N ×4 at 0.8835 0.1332 0.6110; neighbours 3 H at 1.01 Å
N ×4 at 0.4305 0.7167 0.5252; neighbours 3 H at 1.01 Å
F ×4 at 0.6506 0.3847 0.4609; neighbours 1 B at 1.40 Å
F ×4 at 0.8298 0.4894 0.4600; neighbours 1 B at 1.40 Å
F ×4 at 0.6770 0.5828 0.6384; neighbours 1 B at 1.39 Å
Volume 182.2 Å³ per formula unit, formation energy -430 kcal/mol

---

### H4BNF4
Space group Pnma (No. 62), 40 atoms in the conventional cell
Cell: a = 8.413 Å, b = 5.894 Å, c = 7.004 Å
B ×4 at 0.5832 0.7500 0.3075; neighbours 4 F at 1.39 Å
H ×4 at 0.7797 0.7500 0.9061; neighbours 1 N at 1.02 Å
H ×4 at 0.7140 0.7500 0.6815; neighbours 1 N at 1.02 Å
H ×8 at 0.6140 0.6095 0.8493; neighbours 1 N at 1.02 Å
N ×4 at 0.6810 0.7500 0.8218; neighbours 4 H at 1.02 Å
F ×4 at 0.4523 0.7500 0.4291; neighbours 1 B at 1.39 Å
F ×4 at 0.7232 0.7500 0.4151; neighbours 1 B at 1.40 Å
F ×8 at 0.5801 0.5572 0.1913; neighbours 1 B at 1.40 Å
Volume 86.8 Å³ per formula unit, formation energy -436 kcal/mol

---

### H4BPNO4F
Space group P2_13 (No. 198), 48 atoms in the conventional cell
Cell: a = 7.581 Å
B ×4 at 0.1323 0.6323 0.8677; neighbours 1 F at 1.39 Å, 3 O at 1.46 Å
P ×4 at 0.8968 0.8968 0.8968; neighbours 4 O at 1.49–1.55 Å
H ×12 at 0.0987 0.7388 0.3913; neighbours 1 N at 1.03 Å
H ×4 at 0.0542 0.9458 0.4458; neighbours 1 N at 1.02 Å
N ×4 at 0.1317 0.8683 0.3683; neighbours 4 H at 1.02 Å
O ×12 at 0.9539 0.7013 0.8855; neighbours 1 B at 1.46 Å, 1 P at 1.55 Å
O ×4 at 0.0102 0.0102 0.0102; neighbours 1 P at 1.49 Å
F ×4 at 0.2385 0.7385 0.7615; neighbours 1 B at 1.39 Å
Volume 108.9 Å³ per formula unit, formation energy -497 kcal/mol

B4H5 polymorphs (±1.4 kcal/mol)

1) P2_1/c, 77.3 Å³ per formula unit, relative energy 0.0 kcal/mol; a = 5.715 Å, b = 13.237 Å, c = 16.582 Å, β = 99.6 °
   B: 0 to 3 H at 1.18–1.36 Å, 3 to 6 B at 1.70–1.99 Å
   H: 1 to 2 B at 1.18–1.36 Å

2) P2_1/c, 77.5 Å³ per formula unit, relative energy 0.0 kcal/mol; a = 5.710 Å, b = 13.460 Å, c = 16.407 Å, β = 100.5 °
   B: 0 to 3 H at 1.18–1.36 Å, 3 to 6 B at 1.70–1.99 Å
   H: 1 to 2 B at 1.18–1.36 Å

B10H13 polymorphs (±15 kJ/mol)

A) P2_1/c, 193.9 Å³ per formula unit, relative energy 0.0 kJ/mol; a = 7.068 Å, b = 15.284 Å, c = 15.928 Å, β = 115.6 °
   B: 3 to 6 B at 1.70–2.00 Å, 0 to 3 H at 1.18–1.34 Å
   H: 1 to 2 B at 1.18–1.34 Å
B) Pbca, 195.8 Å³ per formula unit, relative energy 1.0 kJ/mol; a = 10.405 Å, b = 14.392 Å, c = 10.462 Å
   B: 0 to 3 H at 1.18–1.33 Å, 3 to 6 B at 1.70–1.97 Å
   H: 1 to 2 B at 1.18–1.33 Å
C) I4_1cd, 194.5 Å³ per formula unit, relative energy 2.3 kJ/mol; a = 11.722 Å, c = 22.646 Å
   B: 0 to 3 H at 1.18–1.34 Å, 3 to 6 B at 1.69–1.98 Å
   H: 1 to 2 B at 1.18–1.34 Å

Relaxed crystal structures (±0.05 eV/atom)

### BNH2
Space group P4_32_12 (No. 96), 48 atoms in the conventional cell
Cell: a = 5.307 Å, c = 15.978 Å
B ×8 at 0.3468 0.5641 0.0594; neighbours 1 H at 1.19 Å, 2 N at 1.42 Å
B ×4 at 0.6662 0.3338 0.2500; neighbours 1 H at 1.19 Å, 2 N at 1.43 Å
H ×4 at 0.9926 0.9926 0.5000; neighbours 1 B at 1.19 Å
H ×8 at 0.6210 0.9839 0.4009; neighbours 1 N at 1.01 Å
H ×8 at 0.2668 0.6638 0.3917; neighbours 1 B at 1.19 Å
H ×4 at 0.6805 0.6805 0.0000; neighbours 1 N at 1.01 Å
N ×8 at 0.6305 0.8389 0.4416; neighbours 1 H at 1.01 Å, 2 B at 1.43 Å
N ×4 at 0.4538 0.4538 0.5000; neighbours 1 H at 1.01 Å, 2 B at 1.42 Å
Volume 37.5 Å³ per formula unit, formation energy −0.541 eV/atom

### MnPtSb
Space group F-43m (No. 216), 12 atoms in the conventional cell
Cell: a = 6.181 Å
Mn ×4 at 0.5000 0.0000 0.0000; neighbours 4 Pt at 2.68 Å, 6 Sb at 3.09 Å
Sb ×4 at 0.5000 0.0000 0.5000; neighbours 4 Pt at 2.68 Å, 6 Mn at 3.09 Å
Pt ×4 at 0.7500 0.7500 0.7500; neighbours 4 Mn at 2.68 Å, 4 Sb at 2.68 Å
Volume 59.0 Å³ per formula unit, formation energy −0.529 eV/atom

### ZrTe
Space group P-6m2 (No. 187), 2 atoms in the conventional cell
Cell: a = 3.750 Å, c = 3.858 Å
Zr ×1 at 0.3333 0.6667 0.5000; neighbours 6 Te at 2.90 Å, 8 Zr at 3.75–3.86 Å
Te ×1 at 0.6667 0.3333 0.0000; neighbours 6 Zr at 2.90 Å
Volume 47.0 Å³ per formula unit, formation energy −1.099 eV/atom

### NdI3
Space group P6_3/mmc (No. 194), 8 atoms in the conventional cell
Cell: a = 10.472 Å, c = 4.095 Å
Nd ×2 at 0.6667 0.3333 0.2500; neighbours 6 I at 3.11 Å
I ×6 at 0.2044 0.4088 0.2500; neighbours 2 Nd at 3.11 Å
Volume 194.5 Å³ per formula unit, formation energy −1.539 eV/atom

### Mg6VNi
Space group Amm2 (No. 38), 16 atoms in the conventional cell
Cell: a = 4.788 Å, b = 6.013 Å, c = 10.566 Å
Mg ×4 at 0.0000 0.2486 0.0804; neighbours 8 Mg at 2.98–3.02 Å, 2 Ni at 3.02–3.06 Å, 2 V at 3.03–3.05 Å
Mg ×4 at 0.5000 0.7470 0.4125; neighbours 8 Mg at 2.87–3.21 Å, 2 Ni at 2.94 Å, 2 V at 2.97 Å
Mg ×2 at 0.5000 0.5000 0.1797; neighbours 10 Mg at 2.87–3.21 Å, 2 Ni at 2.88 Å
Mg ×2 at 0.5000 0.0000 0.1735; neighbours 2 V at 2.91 Å, 10 Mg at 2.95–3.13 Å
V ×2 at 0.0000 0.0000 0.3295; neighbours 10 Mg at 2.91–3.05 Å, 2 Ni at 3.01 Å
Ni ×2 at 0.0000 0.5000 0.3319; neighbours 10 Mg at 2.88–3.06 Å, 2 V at 3.01 Å
Volume 152.1 Å³ per formula unit, formation energy 0.196 eV/atom

### MgTb2S4
Space group I-42d (No. 122), 28 atoms in the conventional cell
Cell: a = 8.105 Å, c = 8.502 Å
Tb ×8 at 0.1287 0.2500 0.6250; neighbours 8 S at 2.69–3.06 Å
Mg ×4 at 0.0000 0.0000 0.0000; neighbours 4 S at 2.58 Å
S ×16 at 0.0679 0.1955 0.3109; neighbours 1 Mg at 2.58 Å, 4 Tb at 2.69–3.06 Å
Volume 139.6 Å³ per formula unit, formation energy −2.130 eV/atom

### Rb16Sn16F47
Space group P1 (No. 1), 79 atoms in the conventional cell
Cell: a = 10.358 Å, b = 10.416 Å, c = 16.254 Å, α = 72.44 °, β = 72.74 °, γ = 80.92 °
Rb: neighbours 7 to 9 F at 2.72–3.38 Å
Sn: neighbours 3 to 4 F at 2.00–2.50 Å
F: neighbours 1 to 2 Sn at 2.00–2.50 Å, 2 to 4 Rb at 2.72–3.38 Å
Volume 1592.0 Å³ per formula unit, formation energy −2.646 eV/atom

### Ag5CF4
Space group P-4 (No. 81), 40 atoms in the conventional cell
Cell: a = 7.425 Å, c = 10.234 Å
Ag ×4 at 0.7896 0.1149 0.8702; neighbours 1 C at 2.13 Å, 3 F at 2.25–2.53 Å
Ag ×4 at 0.4062 0.2642 0.8776; neighbours 4 F at 2.33–2.62 Å, 2 C at 2.57–2.60 Å
Ag ×4 at 0.6209 0.3035 0.6487; neighbours 4 F at 2.23–2.62 Å, 1 C at 2.25 Å
Ag ×4 at 0.1951 0.1103 0.6538; neighbours 1 C at 2.16 Å, 2 F at 2.18–2.44 Å
Ag ×2 at 0.0000 0.5000 0.5017; neighbours 4 F at 2.31–2.48 Å, 2 C at 2.57 Å
Ag ×2 at 0.0000 0.5000 0.7983; neighbours 4 F at 2.41–2.43 Å
C ×4 at 0.5807 0.0311 0.7413; neighbours 1 C at 1.28 Å, 6 Ag at 2.13–2.60 Å
F ×4 at 0.7711 0.9367 0.3979; neighbours 3 Ag at 2.18–2.46 Å
F ×4 at 0.5839 0.2924 0.3991; neighbours 5 Ag at 2.23–2.62 Å
F ×4 at 0.2910 0.5555 0.8944; neighbours 5 Ag at 2.33–2.62 Å
F ×4 at 0.0706 0.2162 0.9052; neighbours 4 Ag at 2.25–2.53 Å
Volume 141.1 Å³ per formula unit, formation energy −0.712 eV/atom

BNH6 polymorphs (±5 kJ/mol)

a) P2_1, 60.7 Å³ per formula unit, relative energy 0.0 kJ/mol; a = 4.462 Å, b = 6.122 Å, c = 4.477 Å, β = 96.6 °
   B: 3 H at 1.21 Å, 1 N at 1.59 Å
   H: 0 to 1 N at 1.02 Å, 0 to 1 B at 1.21 Å
   N: 3 H at 1.02 Å, 1 B at 1.59 Å
b) P1, 61.3 Å³ per formula unit, relative energy 3.4 kJ/mol; a = 4.227 Å, b = 4.429 Å, c = 10.709 Å, α = 80.1 °, β = 84.2 °, γ = 68.6 °
   B: 3 H at 1.21 Å, 1 N at 1.59 Å
   H: 0 to 1 B at 1.21 Å, 0 to 1 N at 1.02 Å
   N: 3 H at 1.02 Å, 1 B at 1.59 Å
c) Cmc2_1, 60.4 Å³ per formula unit, relative energy 0.0 kJ/mol; a = 5.981 Å, b = 6.642 Å, c = 6.080 Å
   B: 3 H at 1.21 Å, 1 N at 1.59 Å
   H: 0 to 1 N at 1.02 Å, 0 to 1 B at 1.21 Å
   N: 3 H at 1.02 Å, 1 B at 1.59 Å
d) P2_1, 62.0 Å³ per formula unit, relative energy 0.2 kJ/mol; a = 7.137 Å, b = 4.951 Å, c = 7.144 Å, β = 100.6 °
   B: 3 H at 1.21 Å, 1 N at 1.59 Å
   H: 0 to 1 N at 1.02 Å, 0 to 1 B at 1.21 Å
   N: 3 H at 1.02 Å, 1 B at 1.59 Å
e) Pnma, 61.3 Å³ per formula unit, relative energy 1.7 kJ/mol; a = 8.926 Å, b = 5.658 Å, c = 4.858 Å
   B: 3 H at 1.21 Å, 1 N at 1.59 Å
   H: 0 to 1 B at 1.21 Å, 0 to 1 N at 1.02 Å
   N: 3 H at 1.02 Å, 1 B at 1.59 Å
f) Pmn2_1, 61.9 Å³ per formula unit, relative energy 0.2 kJ/mol; a = 5.538 Å, b = 4.526 Å, c = 4.943 Å
   B: 3 H at 1.21 Å, 1 N at 1.59 Å
   H: 0 to 1 B at 1.21 Å, 0 to 1 N at 1.02 Å
   N: 3 H at 1.02 Å, 1 B at 1.59 Å
g) P1, 86.1 Å³ per formula unit, relative energy 64.2 kJ/mol; a = 4.218 Å, b = 4.852 Å, c = 4.861 Å, α = 67.3 °, β = 70.1 °, γ = 86.4 °
   B: 2 H at 1.19 Å, 1 N at 1.38 Å
   H: 0 to 1 B at 1.19 Å, 0 to 1 N at 1.01 Å
   N: 2 H at 1.01 Å, 1 B at 1.38 Å
h) Cmc2_1, 60.7 Å³ per formula unit, relative energy 0.0 kJ/mol; a = 5.977 Å, b = 6.664 Å, c = 6.092 Å
   B: 3 H at 1.21 Å, 1 N at 1.59 Å
   H: 0 to 1 N at 1.02 Å, 0 to 1 B at 1.21 Å
   N: 3 H at 1.02 Å, 1 B at 1.59 Å